# EuSe with selenides of group 13 (computed, ±20 kJ/mol)

element,reaction,energy per formula unit of product (kJ/mol)
Al,Al2Se3 + EuSe → EuAl2Se4,-50
Ga,Ga2Se3 + EuSe → EuGa2Se4,-34
In,In2Se3 + EuSe → EuIn2Se4,-24

# EuSe with selenides of the lanthanides (±0.2 eV)

| element | reaction | reaction energy per formula unit formed (eV) | change in volume (%) |
| --- | --- | --- | --- |
| Pr | Pr2Se3 + EuSe ⟶ Pr2EuSe4 | −0.16 | −5.5 |
| Nd | Nd2Se3 + EuSe ⟶ Nd2EuSe4 | −0.14 | −5.4 |
| Sm | Sm2Se3 + EuSe ⟶ Sm2EuSe4 | −0.03 | −6.1 |
| Tb | Tb2Se3 + EuSe ⟶ Tb2EuSe4 | −0.06 | 5.9 |
| Dy | Dy2Se3 + EuSe ⟶ EuDy2Se4 | −0.17 | 5.9 |
| Ho | Ho2Se3 + EuSe ⟶ EuHo2Se4 | −0.29 | −5.7 |
| Er | Er2Se3 + EuSe ⟶ EuEr2Se4 | −0.29 | −5.5 |
| Tm | Tm2Se3 + EuSe ⟶ EuTm2Se4 | −0.30 | −5.4 |
| Lu | Lu2Se3 + EuSe ⟶ EuLu2Se4 | −0.26 | −4.9 |

# SnF4 with fluorides of the lanthanides (±1.5 kcal/mol)

| element | reaction | reaction energy per formula unit formed (kcal/mol) | change in volume (%) |
| --- | --- | --- | --- |
| La | LaF3 + SnF4 -> LaSnF7 | -13 | 23.4 |
| Sm | SmF3 + SnF4 -> SmSnF7 | -15 | 18.2 |
| Eu | EuF3 + SnF4 -> EuSnF7 | -14 | 17.9 |
| Lu | LuF3 + SnF4 -> LuSnF7 | -19 | 16.4 |